## Crystal structure (computed, from a machine-learned potential, ±0.7 kcal/mol per atom)

Nd3MoO7
Space group P2_12_12_1 (No. 19), 44 atoms in the conventional cell
Cell: a = 7.449 Å, b = 7.571 Å, c = 10.737 Å
Nd ×4 at 0.0260 0.5091 0.7443; neighbours 7 O at 2.37–2.68 Å
Nd ×4 at 0.2058 0.7442 0.4650; neighbours 8 O at 2.29–2.98 Å
Nd ×4 at 0.8084 0.2534 0.4818; neighbours 7 O at 2.25–2.53 Å
Mo ×4 at 0.9971 0.4992 0.2504; neighbours 6 O at 1.86–2.10 Å
O ×4 at 0.7841 0.9615 0.1286; neighbours 1 Mo at 2.10 Å, 3 Nd at 2.37 Å
O ×4 at 0.4218 0.2465 0.7398; neighbours 2 Mo at 1.95–2.02 Å, 2 Nd at 2.53–2.60 Å
O ×4 at 0.6758 0.0378 0.8756; neighbours 1 Mo at 1.92 Å, 3 Nd at 2.48–2.58 Å
O ×4 at 0.7063 0.4694 0.6324; neighbours 1 Mo at 1.99 Å, 3 Nd at 2.41–2.68 Å
O ×4 at 0.0423 0.2460 0.6180; neighbours 4 Nd at 2.25–2.41 Å
O ×4 at 0.8707 0.5545 0.3941; neighbours 1 Mo at 1.86 Å, 3 Nd at 2.47–2.98 Å
O ×4 at 0.4938 0.7356 0.3812; neighbours 4 Nd at 2.29–2.37 Å
Volume 151.4 Å³ per formula unit, formation energy -833 kcal/mol

---

## Crystal structures (±1.2 kcal/mol per atom)

Ca2SnS4
Space group I-4 (No. 82), 14 atoms in the conventional cell
Cell: a = 5.836 Å, c = 12.333 Å
Ca ×2 at 0.0000 0.5000 0.7500; neighbours 4 S at 2.72 Å
Ca ×2 at 0.5000 0.5000 0.0000; neighbours 4 S at 2.72 Å
Sn ×2 at 0.5000 0.0000 0.7500; neighbours 4 S at 2.39 Å
S ×8 at 0.2585 0.2094 0.8710; neighbours 1 Sn at 2.39 Å, 2 Ca at 2.72 Å
Volume 210.0 Å³ per formula unit, formation energy -222 kcal/mol
Same arrangement of atoms: Hg2GeSe4

---

LiCeF5
Space group I4_1/a (No. 88), 112 atoms in the conventional cell, origin choice 2
Cell: a = 14.580 Å, c = 6.440 Å
Li ×16 at 0.4172 0.8185 0.9804; neighbours 6 F at 1.87–2.25 Å
Ce ×16 at 0.1942 0.6880 0.9957; neighbours 9 F at 2.18–2.58 Å
F ×16 at 0.2912 0.6752 0.2510; neighbours 1 Li at 2.05 Å, 2 Ce at 2.18–2.58 Å
F ×16 at 0.2945 0.5919 0.8590; neighbours 2 Ce at 2.21–2.28 Å
F ×16 at 0.0823 0.7005 0.2295; neighbours 3 Li at 1.89–2.25 Å, 1 Ce at 2.23 Å
F ×16 at 0.3016 0.7869 0.8781; neighbours 1 Li at 1.87 Å, 2 Ce at 2.26–2.43 Å
F ×16 at 0.5668 0.1408 0.3249; neighbours 1 Li at 2.07 Å, 2 Ce at 2.27–2.30 Å
Volume 85.6 Å³ per formula unit, formation energy -606 kcal/mol
Same arrangement of atoms: LiThF5, LiUF5

---

BaMg6CoO8
Space group Pm (No. 6), 16 atoms in the conventional cell
Cell: a = 4.155 Å, b = 4.156 Å, c = 10.956 Å, β = 90.57 °
Ba ×1 at 0.0103 0.5000 0.5388; neighbours 5 O at 2.47–2.92 Å
Mg ×1 at 0.4973 0.0000 0.0251; neighbours 6 O at 2.07–2.29 Å
Mg ×1 at 0.5070 0.0000 0.3962; neighbours 5 O at 2.00–2.09 Å
Mg ×1 at 0.0026 0.0000 0.2242; neighbours 6 O at 2.08–2.29 Å
Mg ×1 at 0.9922 0.0000 0.8317; neighbours 5 O at 2.01–2.10 Å
Mg ×1 at 0.5027 0.5000 0.2242; neighbours 6 O at 2.08–2.29 Å
Mg ×1 at 0.4929 0.5000 0.8317; neighbours 5 O at 2.01–2.10 Å
Co ×1 at 0.9974 0.5000 0.0236; neighbours 6 O at 1.99–2.40 Å
O ×1 at 0.0022 0.5000 0.2053; neighbours 1 Co at 1.99 Å, 4 Mg at 2.09 Å
O ×1 at 0.9918 0.5000 0.8050; neighbours 4 Mg at 2.10 Å, 1 Co at 2.40 Å, 1 Ba at 2.92 Å
O ×1 at 0.5023 0.0000 0.2141; neighbours 6 Mg at 2.00–2.08 Å
O ×1 at 0.4917 0.0000 0.8165; neighbours 5 Mg at 2.08–2.29 Å
O ×1 at 0.9971 0.0000 0.0151; neighbours 4 Mg at 2.01–2.29 Å, 2 Co at 2.08 Å
O ×1 at 0.0075 0.0000 0.4168; neighbours 3 Mg at 2.09–2.11 Å, 2 Ba at 2.47 Å
O ×1 at 0.4972 0.5000 0.0151; neighbours 4 Mg at 2.01–2.29 Å, 2 Co at 2.08 Å
O ×1 at 0.5078 0.5000 0.4168; neighbours 3 Mg at 2.09–2.11 Å, 2 Ba at 2.47 Å
Volume 189.2 Å³ per formula unit, formation energy -994 kcal/mol

---

LiY2Pt
Space group Fm-3m (No. 225), 16 atoms in the conventional cell
Cell: a = 6.994 Å
Li ×4 at 0.0000 0.5000 0.5000; neighbours 8 Y at 3.03 Å
Y ×8 at 0.2500 0.2500 0.7500; neighbours 4 Li at 3.03 Å, 4 Pt at 3.03 Å, 6 Y at 3.50 Å
Pt ×4 at 0.0000 0.5000 0.0000; neighbours 8 Y at 3.03 Å
Volume 85.5 Å³ per formula unit, formation energy -60 kcal/mol
Same arrangement of atoms: LiLu2In, Ba2ZnCd, Sm2HgIn, Ba2AuBi